## Relaxed crystal structures (computed, ±5 kJ/mol per atom)

MgSn2
Space group C2/m (No. 12), 12 atoms in the conventional cell
Cell: a = 10.642 Å, b = 3.282 Å, c = 9.293 Å, β = 115.54 °
Mg ×4; neighbours 7 Sn at 3.01–3.18 Å, 5 Mg at 3.28–3.41 Å
Sn ×4; neighbours 8 Sn at 3.15–3.46 Å, 2 Mg at 3.18 Å
Sn ×4; neighbours 5 Mg at 3.01–3.09 Å, 5 Sn at 3.28–3.46 Å
Volume 73.2 Å³ per formula unit, formation energy -10 kJ/mol

---

MgSn
Space group P3m1 (No. 156), 6 atoms in the conventional cell
Cell: a = 3.322 Å, c = 15.142 Å
Mg ×1; neighbours 3 Sn at 3.11 Å, 9 Mg at 3.15–3.32 Å
Mg ×1; neighbours 3 Sn at 3.14 Å, 9 Mg at 3.15–3.32 Å
Mg ×1; neighbours 6 Sn at 3.11–3.13 Å, 6 Mg at 3.32 Å
Sn ×1; neighbours 6 Mg at 3.11 Å, 6 Sn at 3.32 Å
Sn ×1; neighbours 3 Mg at 3.14 Å, 9 Sn at 3.32–3.39 Å
Sn ×1; neighbours 3 Mg at 3.13 Å, 9 Sn at 3.32–3.39 Å
Volume 48.2 Å³ per formula unit, formation energy -4 kJ/mol